# Crystal structure (computed, from a machine-learned potential, ±0.03 eV/atom)

### CaTi2O4
Space group Pnma (No. 62), 28 atoms in the conventional cell
Cell: a = 9.241 Å, b = 3.081 Å, c = 10.762 Å
Ca ×4 at 0.2438 0.2500 0.8479; neighbours 8 O at 2.36–2.57 Å
Ti ×4 at 0.4185 0.7500 0.6056; neighbours 6 O at 2.00–2.13 Å
Ti ×4 at 0.5681 0.2500 0.8886; neighbours 6 O at 1.95–2.14 Å
O ×4 at 0.9146 0.7500 0.5691; neighbours 3 Ti at 1.95–2.14 Å, 2 Ca at 2.38 Å
O ×4 at 0.0207 0.7500 0.2216; neighbours 3 Ti at 1.97–2.06 Å, 2 Ca at 2.56 Å
O ×4 at 0.6152 0.7500 0.5274; neighbours 3 Ti at 2.00–2.13 Å, 2 Ca at 2.36 Å
O ×4 at 0.7868 0.2500 0.3326; neighbours 3 Ti at 2.01–2.13 Å, 2 Ca at 2.49 Å
Volume 76.6 Å³ per formula unit, formation energy -3.223 eV/atom